# Relaxed crystal structure (computed, ±3 kJ/mol per atom)

Na5LiMn2C2P2O14
Space group P-1 (No. 2), 52 atoms in the conventional cell
Cell: a = 6.669 Å, b = 8.827 Å, c = 10.197 Å, α = 89.73 °, β = 89.88 °, γ = 87.80 °
Na ×2 at 0.2294 0.0809 0.3756; neighbours 6 O at 2.31–2.77 Å
Na ×2 at 0.2459 0.0855 0.8722; neighbours 6 O at 2.27–2.60 Å
Na ×2 at 0.5094 0.2533 0.6259; neighbours 7 O at 2.34–2.80 Å
Na ×2 at 0.0057 0.2568 0.1288; neighbours 7 O at 2.29–3.01 Å
Na ×2 at 0.5028 0.2558 0.1265; neighbours 7 O at 2.26–2.80 Å
Li ×2 at 0.0479 0.2896 0.6493; neighbours 4 O at 1.99–2.15 Å
Mn ×2 at 0.7506 0.3531 0.3668; neighbours 6 O at 2.12–2.33 Å
Mn ×2 at 0.7602 0.3617 0.8564; neighbours 6 O at 2.10–2.30 Å
P ×2 at 0.2406 0.4136 0.4045; neighbours 4 O at 1.53 Å
P ×2 at 0.2567 0.4155 0.8952; neighbours 4 O at 1.53–1.55 Å
C ×2 at 0.7583 0.0479 0.3761; neighbours 3 O at 1.28 Å
C ×2 at 0.7561 0.0616 0.8812; neighbours 3 O at 1.28 Å
O ×2 at 0.2339 0.0977 0.6177; neighbours 1 C at 1.29 Å, 1 Li at 2.09 Å, 3 Na at 2.34–2.60 Å
O ×2 at 0.2651 0.0814 0.1053; neighbours 1 C at 1.28 Å, 4 Na at 2.26–2.77 Å
O ×2 at 0.7633 0.1168 0.2646; neighbours 1 C at 1.29 Å, 3 Na at 2.27–2.52 Å, 1 Mn at 2.33 Å
O ×2 at 0.7605 0.1226 0.7668; neighbours 1 C at 1.28 Å, 1 Mn at 2.30 Å, 2 Na at 2.31–2.46 Å
O ×2 at 0.7456 0.1281 0.4808; neighbours 1 C at 1.28 Å, 1 Mn at 2.30 Å, 2 Na at 2.35–2.40 Å
O ×2 at 0.7737 0.1464 0.9829; neighbours 1 C at 1.29 Å, 1 Mn at 2.29 Å, 3 Na at 2.39–2.53 Å
O ×2 at 0.0667 0.3196 0.3564; neighbours 1 P at 1.53 Å, 1 Mn at 2.12 Å, 2 Na at 2.34–2.43 Å
O ×2 at 0.4345 0.3272 0.3632; neighbours 1 P at 1.53 Å, 1 Mn at 2.13 Å, 3 Na at 2.53–2.80 Å
O ×2 at 0.0791 0.3258 0.8439; neighbours 1 P at 1.54 Å, 1 Li at 2.02 Å, 1 Mn at 2.14 Å, 2 Na at 2.37–3.01 Å
O ×2 at 0.4470 0.3207 0.8598; neighbours 1 P at 1.54 Å, 1 Mn at 2.13 Å, 3 Na at 2.49–2.80 Å
O ×2 at 0.2347 0.4247 0.5560; neighbours 1 P at 1.55 Å, 1 Li at 1.99 Å, 1 Mn at 2.12 Å, 1 Na at 2.44 Å
O ×2 at 0.7723 0.4234 0.6507; neighbours 1 P at 1.54 Å, 1 Li at 2.15 Å, 1 Mn at 2.17 Å, 1 Na at 2.37 Å
O ×2 at 0.2411 0.4293 0.0459; neighbours 1 P at 1.55 Å, 1 Mn at 2.10 Å, 2 Na at 2.38–2.42 Å
O ×2 at 0.7430 0.4257 0.1648; neighbours 1 P at 1.53 Å, 1 Mn at 2.15 Å, 2 Na at 2.27–2.29 Å
Volume 299.9 Å³ per formula unit, formation energy -5759 kJ/mol